# Relaxed crystal structures (calculated, ±0.03 eV per atom)

### Cs2TmCl5
Space group Pnma (No. 62), 32 atoms in the conventional cell
Cell: a = 9.342 Å, b = 7.334 Å, c = 15.035 Å
Cs ×4 at 0.1675 0.2500 0.9158; neighbours 11 Cl at 3.50–4.38 Å
Cs ×4 at 0.4723 0.2500 0.2098; neighbours 10 Cl at 3.42–3.67 Å
Tm ×4 at 0.1815 0.2500 0.5663; neighbours 6 Cl at 2.53–2.69 Å
Cl ×4 at 0.0176 0.2500 0.7023; neighbours 1 Tm at 2.55 Å, 4 Cs at 3.50–3.72 Å
Cl ×8 at 0.3391 0.9923 0.6201; neighbours 1 Tm at 2.53 Å, 4 Cs at 3.55–3.67 Å
Cl ×4 at 0.2939 0.2500 0.4086; neighbours 1 Tm at 2.59 Å, 5 Cs at 3.42–4.38 Å
Cl ×4 at 0.0000 0.5000 0.5000; neighbours 2 Tm at 2.69 Å, 4 Cs at 3.66–3.82 Å
Volume 257.5 Å³ per formula unit, formation energy −20.45 eV per formula unit

### Mn2Cr3Sb3O16
Space group Cm (No. 8), 48 atoms in the conventional cell
Cell: a = 10.325 Å, b = 5.996 Å, c = 8.681 Å, β = 90.09 °
Mn ×2 at 0.1576 0.5000 0.5231; neighbours 6 O at 1.81–2.10 Å
Mn ×2 at 0.8260 0.5000 0.0050; neighbours 6 O at 1.81–2.02 Å
Cr ×4 at 0.0856 0.7469 0.7927; neighbours 6 O at 1.97–2.03 Å
Cr ×2 at 0.6702 0.5000 0.2898; neighbours 6 O at 1.97–2.01 Å
Sb ×2 at 0.3344 0.5000 0.7956; neighbours 6 O at 1.94–2.04 Å
Sb ×4 at 0.9189 0.7488 0.2896; neighbours 6 O at 1.94–2.01 Å
O ×4 at 0.0830 0.7460 0.3989; neighbours 1 Sb at 1.94 Å, 1 Mn at 1.98 Å, 1 Cr at 2.01 Å
O ×2 at 0.0246 0.5000 0.6584; neighbours 1 Mn at 1.81 Å, 2 Cr at 1.99 Å
O ×2 at 0.1692 0.5000 0.9050; neighbours 1 Sb at 1.95 Å, 2 Cr at 1.97 Å
O ×2 at 0.4996 0.5000 0.6886; neighbours 1 Sb at 1.94 Å, 2 Cr at 1.98 Å
O ×2 at 0.5013 0.5000 0.1771; neighbours 2 Sb at 1.99 Å, 1 Cr at 2.00 Å
O ×4 at 0.2358 0.7102 0.6519; neighbours 1 Mn at 1.87 Å, 1 Cr at 1.99 Å, 1 Sb at 2.04 Å
O ×2 at 0.6737 0.5000 0.9012; neighbours 1 Mn at 1.81 Å, 2 Cr at 2.00 Å
O ×2 at 0.3312 0.5000 0.3974; neighbours 2 Sb at 1.99 Å, 1 Mn at 2.10 Å
O ×4 at 0.7634 0.7122 0.1566; neighbours 1 Mn at 1.94 Å, 1 Cr at 1.97 Å, 1 Sb at 1.99 Å
O ×2 at 0.8361 0.5000 0.4083; neighbours 1 Cr at 2.00 Å, 2 Sb at 2.01 Å
O ×4 at 0.9122 0.7396 0.9019; neighbours 1 Mn at 1.91 Å, 1 Sb at 1.98 Å, 1 Cr at 2.03 Å
O ×2 at 0.9780 0.5000 0.1514; neighbours 2 Sb at 2.01 Å, 1 Mn at 2.02 Å
Volume 268.7 Å³ per formula unit, formation energy −43.11 eV per formula unit

### HgSBr
Space group P-1 (No. 2), 6 atoms in the conventional cell
Cell: a = 4.322 Å, b = 6.602 Å, c = 6.629 Å, α = 60.52 °, β = 86.54 °, γ = 78.56 °
Hg ×2 at 0.1249 0.8147 0.3454; neighbours 2 S at 2.35–3.07 Å, 3 Br at 2.46–3.40 Å
S ×2 at 0.4293 0.8374 0.6134; neighbours 1 S at 2.12 Å, 2 Hg at 2.35–3.07 Å
Br ×2 at 0.8268 0.7064 0.1204; neighbours 3 Hg at 2.46–3.40 Å
Volume 80.6 Å³ per formula unit, formation energy −0.94 eV per formula unit

### Na3AlTi3Si3S3O24
Space group P1 (No. 1), 111 atoms in the conventional cell
Cell: a = 8.561 Å, b = 8.577 Å, c = 21.656 Å, α = 90.44 °, β = 90.34 °, γ = 119.72 °
Na: neighbours 6 to 8 O at 2.24–3.02 Å
Ti: neighbours 6 O at 1.76–2.28 Å
Al: neighbours 5 to 6 O at 1.73–2.14 Å
Si: neighbours 4 O at 1.58–1.67 Å
S: neighbours 4 O at 1.44–1.51 Å
O: neighbours 0 to 1 S at 1.44–1.51 Å, 0 to 1 Al at 1.73–2.14 Å, 0 to 1 Si at 1.58–1.67 Å, 0 to 2 Na at 2.24–3.02 Å, 0 to 1 Ti at 1.76–2.28 Å
Volume 460.3 Å³ per formula unit, formation energy −95.30 eV per formula unit


# Relaxed crystal structures (±3 kJ/mol per atom)

### TaN2Cl5
Space group I4/mmm (No. 139), 32 atoms in the conventional cell
Cell: a = 6.804 Å, c = 20.250 Å
Ta ×4 at 0.5000 0.5000 0.3537; neighbours 5 Cl at 2.22–2.30 Å, 1 N at 2.96 Å
N ×2 at 0.0000 0.0000 0.0000; neighbours 2 Ta at 2.96 Å
N ×4 at 0.0000 0.5000 0.2500
N ×2 at 0.0000 0.0000 0.5000
Cl ×16 at 0.7324 0.7324 0.3804; neighbours 1 Ta at 2.30 Å
Cl ×4 at 0.5000 0.5000 0.2441; neighbours 1 Ta at 2.22 Å
Volume 234.4 Å³ per formula unit, formation energy 118 kJ/mol

### Li2Ti2S5
Space group C2/c (No. 15), 36 atoms in the conventional cell
Cell: a = 10.331 Å, b = 6.181 Å, c = 11.784 Å, β = 114.58 °
Li ×8 at 0.3067 0.1331 0.6778; neighbours 5 S at 2.47–2.71 Å
Ti ×8 at 0.4126 0.6619 0.5589; neighbours 5 S at 2.24–2.49 Å
S ×8 at 0.7883 0.4986 0.9594; neighbours 2 Ti at 2.24–2.49 Å, 2 Li at 2.63–2.71 Å
S ×8 at 0.4152 0.3970 0.8603; neighbours 2 Ti at 2.31–2.38 Å, 2 Li at 2.56–2.59 Å
S ×4 at 0.5000 0.8629 0.7500; neighbours 2 Ti at 2.40 Å, 2 Li at 2.47 Å
Volume 171.1 Å³ per formula unit, formation energy -1197 kJ/mol